## Crystal structure (calculated, ±0.03 eV per atom)

Cs2YAuBr6
Space group Fm-3m (No. 225), 40 atoms in the conventional cell
Cell: a = 11.116 Å
Cs ×8 at 0.2500 0.7500 0.2500; neighbours 12 Br at 3.93 Å
Y ×4 at 0.0000 0.0000 0.0000; neighbours 6 Br at 2.76 Å
Au ×4 at 0.0000 0.5000 0.0000; neighbours 6 Br at 2.80 Å
Br ×24 at 0.2481 0.0000 0.0000; neighbours 1 Y at 2.76 Å, 1 Au at 2.80 Å, 4 Cs at 3.93 Å
Volume 343.4 Å³ per formula unit, formation energy -16.77 eV per formula unit